## Relaxed crystal structures (calculated, machine-learned potential, ±0.03 eV/atom)

### K2LiRhF6
Space group Fm-3m (No. 225), 40 atoms in the conventional cell
Cell: a = 7.972 Å
K ×8 at 0.7500 0.2500 0.2500; neighbours 12 F at 2.82 Å
Li ×4 at 0.5000 0.5000 0.5000; neighbours 6 F at 2.02 Å
Rh ×4 at 0.5000 0.0000 0.5000; neighbours 6 F at 1.97 Å
F ×24 at 0.2466 0.5000 0.5000; neighbours 1 Rh at 1.97 Å, 1 Li at 2.02 Å, 4 K at 2.82 Å
Volume 126.7 Å³ per formula unit, formation energy -2.632 eV/atom
Same arrangement of atoms: Ba2CrUO6, Cs2CuYI6, K2CuGdCl6, Sr2CrInO6

### K2LiRuF6
Space group I4/mmm (No. 139), 20 atoms in the conventional cell
Cell: a = 5.629 Å, c = 8.106 Å
K ×4 at 0.0000 0.5000 0.2500; neighbours 12 F at 2.81–2.84 Å
Li ×2 at 0.5000 0.5000 0.0000; neighbours 6 F at 2.01–2.03 Å
Ru ×2 at 0.5000 0.5000 0.5000; neighbours 6 F at 1.97–2.02 Å
F ×8 at 0.7471 0.7471 0.5000; neighbours 1 Ru at 1.97 Å, 1 Li at 2.01 Å, 4 K at 2.84 Å
F ×4 at 0.0000 0.0000 0.2497; neighbours 1 Ru at 2.02 Å, 1 Li at 2.03 Å, 4 K at 2.81 Å
Volume 128.4 Å³ per formula unit, formation energy -2.622 eV/atom
Same arrangement of atoms: Sr2SnVO6, Rb2CuRuF6, K2LiMnF6, Rb2LiMnF6

### K2LiScF6
Space group Fm-3m (No. 225), 40 atoms in the conventional cell
Cell: a = 8.082 Å
K ×8 at 0.7500 0.7500 0.2500; neighbours 12 F at 2.86 Å
Li ×4 at 0.0000 0.0000 0.5000; neighbours 6 F at 2.04 Å
Sc ×4 at 0.5000 0.0000 0.5000; neighbours 6 F at 2.00 Å
F ×24 at 0.0000 0.0000 0.2477; neighbours 1 Sc at 2.00 Å, 1 Li at 2.04 Å, 4 K at 2.86 Å
Volume 132.0 Å³ per formula unit, formation energy -3.627 eV/atom
Same arrangement of atoms: K2InBiF6, Cs2NaBiI6, Ba2YbMoO6, K2LiBiI6

## Crystal structures of K2MnF6 (±1.4 kcal/mol)

a) P6_3mc, 126.1 Å³ per formula unit, relative energy 0.0 kcal/mol; a = 5.637 Å, c = 9.165 Å
   K (0.000, 0.000, 0.100): 12 F at 2.78–2.99 Å
   K (0.667, 0.333, 0.374): 12 F at 2.79–2.85 Å
   Mn (0.667, 0.333, 0.757): 6 F at 1.80 Å
   F (0.517, 0.483, 0.641): 1 Mn at 1.80 Å, 4 K at 2.79–2.85 Å
   F (0.179, 0.821, 0.365): 1 Mn at 1.80 Å, 4 K at 2.78–2.99 Å

b) Fm-3m, 131.1 Å³ per formula unit, relative energy 1.3 kcal/mol; a = 8.064 Å
   K (0.750, 0.750, 0.750): 12 F at 2.86 Å
   Mn (0.500, 0.500, 0.000): 6 F at 1.80 Å
   F (0.000, 0.777, 0.000): 1 Mn at 1.80 Å, 4 K at 2.86 Å

## Crystal structures of KMg6Fe (±1.2 kcal/mol)

A) Pmmm, 194.3 Å³ per formula unit, relative energy 0.0 kcal/mol; a = 3.155 Å, b = 7.825 Å, c = 7.870 Å
   K (0.000, 0.500, 0.000): 2 K at 3.15 Å, 12 Mg at 3.69–3.93 Å
   Mg (0.000, 0.500, 0.500): 10 Mg at 3.15–3.24 Å, 2 K at 3.93 Å
   Mg (0.000, 0.000, 0.000): 10 Mg at 3.15–3.24 Å, 2 K at 3.91 Å
   Mg (0.500, 0.200, 0.300): 2 Fe at 2.72 Å, 8 Mg at 3.13–3.24 Å, 2 K at 3.69 Å
   Fe (0.000, 0.000, 0.500): 8 Mg at 2.72 Å, 2 Fe at 3.15 Å

B) Pm, 207.0 Å³ per formula unit, relative energy 14.2 kcal/mol; a = 5.646 Å, b = 4.874 Å, c = 7.538 Å, β = 93.6 °
   K (0.665, 0.000, 0.475): 14 Mg at 3.45–4.18 Å, 2 Fe at 3.73 Å, 2 K at 4.87 Å
   Mg (0.388, 0.500, 0.062): 2 Fe at 2.86–2.98 Å, 9 Mg at 3.02–3.52 Å, 2 K at 4.18 Å
   Mg (0.854, 0.500, 0.811): 1 Fe at 2.62 Å, 7 Mg at 3.03–3.46 Å, 2 K at 3.62 Å
   Mg (0.158, 0.500, 0.485): 1 Fe at 2.76 Å, 6 Mg at 3.08–3.52 Å, 4 K at 3.70–3.76 Å
   Mg (0.146, 0.000, 0.207): 2 Fe at 2.80 Å, 7 Mg at 2.89–3.50 Å, 2 K at 3.45–3.49 Å
   Mg (0.690, 0.000, 0.008): 8 Mg at 2.89–3.50 Å, 2 Fe at 2.93 Å, 2 K at 3.53–4.01 Å
   Mg (0.193, 0.000, 0.794): 9 Mg at 3.11–3.37 Å, 2 K at 3.70 Å
   Fe (0.907, 0.500, 0.159): 8 Mg at 2.62–2.98 Å, 2 K at 3.73 Å

## Crystal structures of K2MgFe2O4 (±6 kJ/mol)

A) Cm, 154.4 Å³ per formula unit, relative energy 0.0 kJ/mol
   K: 4 to 6 O at 2.50–3.40 Å
   Mg: 4 O at 1.96–1.98 Å
   Fe: 3 to 4 O at 1.81–2.15 Å
   O: 0 to 2 Mg at 1.96–1.98 Å, 1 to 2 Fe at 1.81–2.15 Å, 2 to 3 K at 2.50–3.40 Å
B) P1, 131.1 Å³ per formula unit, relative energy 23.3 kJ/mol
   K: 7 O at 2.71–3.51 Å
   Mg: 4 O at 1.91–2.06 Å
   Fe: 4 O at 1.86–2.17 Å
   O: 0 to 2 Mg at 1.91–2.06 Å, 2 Fe at 1.86–2.17 Å, 2 to 5 K at 2.71–3.51 Å
C) C2/m, 131.9 Å³ per formula unit, relative energy 52.8 kJ/mol
   K: 4 O at 2.52–2.79 Å
   Mg: 6 O at 2.10–2.46 Å
   Fe: 4 O at 1.86–2.57 Å
   O: 2 Fe at 1.86–2.57 Å, 1 to 2 Mg at 2.10–2.46 Å, 1 to 3 K at 2.52–2.79 Å